# Average voltages against Li, lowest structures at 0 K (calculated, machine-learned potential, ±0.13 V)

composition without Li  step                   Li per unit of it  voltage against Li metal (V)
Mn2O5                   Li7Mn8O20 to Li3Mn2O5  1.75 to 3          3.38


# Crystal structure (±0.7 kcal/mol per atom)

### Li4Mn3O7
Space group P-1 (No. 2), 28 atoms in the conventional cell
Cell: a = 5.217 Å, b = 6.374 Å, c = 7.631 Å, α = 87.41 °, β = 74.25 °, γ = 85.14 °
Li ×1 at 0.5000 0.0000 0.5000; neighbours 6 O at 2.02–2.14 Å
Li ×2 at 0.2289 0.5669 0.0768; neighbours 5 O at 2.02–2.09 Å
Li ×2 at 0.0877 0.8521 0.3556; neighbours 5 O at 2.06–2.13 Å
Li ×2 at 0.6555 0.7281 0.2056; neighbours 6 O at 2.02–2.20 Å
Li ×1 at 0.0000 0.0000 0.0000; neighbours 6 O at 2.01–2.23 Å
Mn ×2 at 0.5703 0.8585 0.8580; neighbours 6 O at 1.89–1.94 Å, 2 Mn at 2.78–2.82 Å
Mn ×2 at 0.2864 0.4261 0.4306; neighbours 6 O at 1.91–2.24 Å, 1 Mn at 2.82 Å
Mn ×2 at 0.1404 0.7155 0.7195; neighbours 6 O at 1.90–2.22 Å
O ×2 at 0.8032 0.8507 0.6147; neighbours 3 Mn at 1.92–2.22 Å, 3 Li at 2.06–2.14 Å
O ×2 at 0.5174 0.4164 0.1844; neighbours 3 Mn at 1.91–2.20 Å, 3 Li at 2.05–2.20 Å
O ×2 at 0.3714 0.7016 0.4722; neighbours 3 Mn at 1.91–2.19 Å, 3 Li at 2.07–2.18 Å
O ×2 at 0.1326 0.2707 0.0582; neighbours 2 Mn at 1.90–1.94 Å, 3 Li at 2.02 Å
O ×2 at 0.9455 0.5664 0.3267; neighbours 3 Mn at 1.92–2.24 Å, 3 Li at 2.07–2.15 Å
O ×2 at 0.6530 0.1324 0.9008; neighbours 2 Mn at 1.89 Å, 4 Li at 2.06–2.23 Å
O ×2 at 0.2798 0.9702 0.7610; neighbours 2 Mn at 1.91–1.93 Å, 3 Li at 2.01 Å
Volume 121.6 Å³ per formula unit, formation energy -706 kcal/mol